Crystal structure (computed, ±0.03 eV/atom)

ZnS
Space group P3m1 (No. 156), 52 atoms in the conventional cell
Cell: a = 3.810 Å, c = 80.978 Å
Zn ×1; neighbours 4 S at 2.34 Å
Zn ×1; neighbours 4 S at 2.33 Å
Zn ×1; neighbours 4 S at 2.33 Å
Zn ×1; neighbours 4 S at 2.33 Å
Zn ×1; neighbours 4 S at 2.34 Å
Zn ×1; neighbours 4 S at 2.33 Å
Zn ×1; neighbours 4 S at 2.33 Å
Zn ×1; neighbours 4 S at 2.34 Å
Zn ×1; neighbours 4 S at 2.34 Å
Zn ×1; neighbours 4 S at 2.33–2.37 Å
Zn ×1; neighbours 4 S at 2.34 Å
Zn ×1; neighbours 4 S at 2.33 Å
Zn ×1; neighbours 4 S at 2.33 Å
Zn ×1; neighbours 4 S at 2.33 Å
Zn ×1; neighbours 4 S at 2.33 Å
Zn ×1; neighbours 4 S at 2.33 Å
Zn ×1; neighbours 4 S at 2.33 Å
Zn ×1; neighbours 4 S at 2.33 Å
Zn ×1; neighbours 4 S at 2.33 Å
Zn ×1; neighbours 4 S at 2.34 Å
Zn ×1; neighbours 4 S at 2.33 Å
Zn ×1; neighbours 4 S at 2.33 Å
Zn ×1; neighbours 4 S at 2.33 Å
Zn ×1; neighbours 4 S at 2.33 Å
Zn ×1; neighbours 4 S at 2.33 Å
Zn ×1; neighbours 3 S at 2.34 Å
S ×1; neighbours 4 Zn at 2.33 Å
S ×1; neighbours 4 Zn at 2.34 Å
S ×1; neighbours 4 Zn at 2.34 Å
S ×1; neighbours 4 Zn at 2.33 Å
S ×1; neighbours 3 Zn at 2.37 Å
S ×1; neighbours 4 Zn at 2.33 Å
S ×1; neighbours 4 Zn at 2.34 Å
S ×1; neighbours 4 Zn at 2.33 Å
S ×1; neighbours 4 Zn at 2.33 Å
S ×1; neighbours 4 Zn at 2.33 Å
S ×1; neighbours 4 Zn at 2.34 Å
S ×1; neighbours 4 Zn at 2.33 Å
S ×1; neighbours 4 Zn at 2.33 Å
S ×1; neighbours 4 Zn at 2.33 Å
S ×1; neighbours 4 Zn at 2.33 Å
S ×1; neighbours 4 Zn at 2.33 Å
S ×1; neighbours 4 Zn at 2.33 Å
S ×1; neighbours 4 Zn at 2.33 Å
S ×1; neighbours 4 Zn at 2.33 Å
S ×1; neighbours 4 Zn at 2.33 Å
S ×1; neighbours 4 Zn at 2.34 Å
S ×1; neighbours 4 Zn at 2.34 Å
S ×1; neighbours 4 Zn at 2.33 Å
S ×1; neighbours 4 Zn at 2.33 Å
S ×1; neighbours 4 Zn at 2.34 Å
S ×1; neighbours 4 Zn at 2.33 Å
Volume 39.2 Å³ per formula unit, formation energy -1.033 eV/atom

Crystal structures (±1.5 kcal/mol per atom)

CuGe2P3
Space group Cm (No. 8), 12 atoms in the conventional cell
Cell: a = 6.198 Å, b = 4.019 Å, c = 9.215 Å, β = 91.77 °
Cu ×2 at 0.0119 0.0000 0.0162; neighbours 4 P at 2.25–2.31 Å
Ge ×2 at 0.3476 0.0000 0.6708; neighbours 4 P at 2.35–2.38 Å
Ge ×2 at 0.6655 0.0000 0.3130; neighbours 4 P at 2.24–2.40 Å
P ×2 at 0.5001 0.5000 0.7657; neighbours 1 Cu at 2.31 Å, 3 Ge at 2.35–2.38 Å
P ×2 at 0.3188 0.0000 0.4149; neighbours 4 Ge at 2.36–2.40 Å
P ×2 at 0.6567 0.0000 0.0693; neighbours 1 Ge at 2.24 Å, 3 Cu at 2.25–2.27 Å
Volume 114.7 Å³ per formula unit, formation energy 10 kcal/mol

---

NaCa2Ti2PS5O24
Space group P1 (No. 1), 105 atoms in the conventional cell
Cell: a = 8.472 Å, b = 8.484 Å, c = 23.633 Å, α = 89.98 °, β = 89.75 °, γ = 60.05 °
Na: neighbours 5 to 6 O at 2.31–2.70 Å
Ca: neighbours 6 O at 2.21–2.41 Å
Ti: neighbours 6 O at 1.78–2.14 Å
P: neighbours 4 O at 1.48–1.62 Å
S: neighbours 4 O at 1.43–1.54 Å
O: neighbours 0 to 1 P at 1.48–1.62 Å, 0 to 1 Ti at 1.78–2.14 Å, 0 to 1 S at 1.43–1.54 Å, 0 to 1 Ca at 2.21–2.41 Å, 0 to 1 Na at 2.31–2.70 Å
Volume 490.6 Å³ per formula unit, formation energy -1826 kcal/mol

---

AlPO4
Space group P-31c (No. 163), 144 atoms in the conventional cell
Cell: a = 13.790 Å, c = 19.737 Å
Al ×12 at 0.5616 0.6678 0.3284; neighbours 4 O at 1.72 Å
Al ×12 at 0.9970 0.2257 0.5782; neighbours 4 O at 1.72 Å
P ×12 at 0.0034 0.2289 0.9186; neighbours 4 O at 1.52 Å
P ×12 at 0.1056 0.4406 0.1687; neighbours 4 O at 1.52 Å
O ×12 at 0.3105 0.3237 0.1245; neighbours 1 P at 1.52 Å, 1 Al at 1.73 Å
O ×12 at 0.4583 0.9045 0.3502; neighbours 1 P at 1.52 Å, 1 Al at 1.72 Å
O ×12 at 0.9102 0.8010 0.5946; neighbours 1 P at 1.52 Å, 1 Al at 1.74 Å
O ×12 at 0.2385 0.1241 0.1003; neighbours 1 P at 1.52 Å, 1 Al at 1.73 Å
O ×12 at 0.0034 0.2583 0.9929; neighbours 1 P at 1.52 Å, 1 Al at 1.73 Å
O ×12 at 0.5894 0.6661 0.2430; neighbours 1 P at 1.52 Å, 1 Al at 1.73 Å
O ×12 at 0.7582 0.5329 0.6553; neighbours 1 P at 1.52 Å, 1 Al at 1.74 Å
O ×12 at 0.3186 0.3426 0.3744; neighbours 1 P at 1.52 Å, 1 Al at 1.72 Å
Volume 135.4 Å³ per formula unit, formation energy -412 kcal/mol

---

YNbO4
Space group C2/c (No. 15), 24 atoms in the conventional cell
Cell: a = 6.984 Å, b = 10.901 Å, c = 5.052 Å, β = 131.04 °
Y ×4 at 0.0000 0.3709 0.2500; neighbours 8 O at 2.30–2.41 Å
Nb ×4 at 0.5000 0.3959 0.2500; neighbours 6 O at 1.85–2.37 Å
O ×8 at 0.2548 0.5315 0.2907; neighbours 2 Nb at 1.93–2.37 Å, 2 Y at 2.32–2.41 Å
O ×8 at 0.3429 0.7102 0.8405; neighbours 1 Nb at 1.85 Å, 2 Y at 2.30–2.36 Å
Volume 72.5 Å³ per formula unit, formation energy -482 kcal/mol

---

K3NaNp4H4S4O26
Space group C2/c (No. 15), 168 atoms in the conventional cell
Cell: a = 17.983 Å, b = 5.672 Å, c = 23.120 Å, β = 104.88 °
K ×4 at 0.0000 0.5000 0.0000; neighbours 8 O at 2.64–3.15 Å
K ×8 at 0.8326 0.5554 0.0906; neighbours 7 O at 2.73–2.97 Å
Na ×4 at 0.0000 0.6787 0.2500; neighbours 8 O at 2.37–2.82 Å
Np ×8 at 0.0327 0.0361 0.1342; neighbours 7 O at 1.82–2.50 Å
Np ×8 at 0.1982 0.5205 0.1886; neighbours 7 O at 1.84–2.54 Å
H ×8 at 0.2191 0.5857 0.0662; neighbours 1 O at 0.98 Å
H ×8 at 0.1792 0.3445 0.0588; neighbours 1 O at 0.98 Å
S ×8 at 0.8847 0.0462 0.9951; neighbours 4 O at 1.46–1.49 Å
S ×8 at 0.1066 0.2300 0.2856; neighbours 4 O at 1.47 Å
O ×8 at 0.0826 0.0282 0.2452; neighbours 1 S at 1.47 Å, 1 Np at 2.49 Å, 1 Na at 2.50 Å
O ×8 at 0.0658 0.8987 0.0454; neighbours 1 S at 1.48 Å, 1 Np at 2.41 Å, 1 K at 2.64 Å
O ×8 at 0.9488 0.2774 0.1790; neighbours 1 S at 1.47 Å, 1 Np at 2.46 Å, 1 Na at 2.82 Å, 1 K at 2.97 Å
O ×8 at 0.3175 0.6856 0.1735; neighbours 1 S at 1.47 Å, 1 Np at 2.45 Å, 1 K at 2.90 Å
O ×8 at 0.2197 0.4340 0.0865; neighbours 2 H at 0.98 Å, 1 Np at 2.54 Å, 1 K at 2.94 Å
O ×8 at 0.1488 0.7970 0.1603; neighbours 2 Np at 1.84–2.43 Å
O ×8 at 0.9778 0.7758 0.1435; neighbours 1 Np at 1.82 Å, 1 Na at 2.45 Å, 1 K at 2.87 Å
O ×8 at 0.9203 0.1676 0.0528; neighbours 1 S at 1.49 Å, 1 Np at 2.50 Å, 2 K at 2.83–2.97 Å
O ×8 at 0.0883 0.3063 0.1268; neighbours 2 Np at 1.86–2.44 Å, 1 K at 3.15 Å
O ×8 at 0.2458 0.2401 0.2191; neighbours 2 Np at 1.86–2.45 Å
O ×8 at 0.1100 0.4467 0.2505; neighbours 1 S at 1.48 Å, 1 Na at 2.37 Å, 1 Np at 2.43 Å
O ×8 at 0.8832 0.7902 0.0047; neighbours 1 S at 1.47 Å, 2 K at 2.69–2.73 Å
O ×8 at 0.8069 0.1353 0.9707; neighbours 1 S at 1.46 Å, 1 K at 2.76 Å
Volume 569.8 Å³ per formula unit, formation energy -2217 kcal/mol

---

Li4Ni3TiO8
Space group C2/m (No. 12), 32 atoms in the conventional cell
Cell: a = 9.917 Å, b = 5.815 Å, c = 5.861 Å, β = 125.81 °
Li ×4 at 0.7500 0.2500 0.0000; neighbours 6 O at 2.01–2.24 Å
Li ×2 at 0.5000 0.0000 0.0000; neighbours 6 O at 2.10–2.15 Å
Li ×2 at 0.5000 0.5000 0.0000; neighbours 6 O at 2.04–2.08 Å
Ti ×2 at 0.5000 0.5000 0.5000; neighbours 6 O at 1.92–1.98 Å
Ni ×4 at 0.2500 0.2500 0.5000; neighbours 6 O at 1.90–2.13 Å
Ni ×2 at 0.5000 0.0000 0.5000; neighbours 6 O at 2.01–2.06 Å
O ×8 at 0.0138 0.7589 0.2756; neighbours 2 Ni at 1.90–2.06 Å, 1 Ti at 1.98 Å, 3 Li at 2.08–2.15 Å
O ×4 at 0.7512 0.5000 0.2927; neighbours 3 Ni at 1.90–2.01 Å, 3 Li at 2.04–2.24 Å
O ×4 at 0.7611 0.0000 0.2470; neighbours 1 Ti at 1.92 Å, 3 Li at 2.01–2.10 Å, 2 Ni at 2.13 Å
Volume 137.0 Å³ per formula unit, formation energy -737 kcal/mol